# Solid-state reactions, energies at 0 K (computed)

2 MgTe + HfSe2 -> 2 MgSe + HfTe2   -15 ± 20 kJ/mol
Sc2Se3 + 2 LuF3 -> 2 ScF3 + Lu2Se3   -11 ± 40 kJ/mol
2 Sc2S3 + 3 ZrBr4 -> 4 ScBr3 + 3 ZrS2   -130 ± 60 kJ/mol